Crystal structures (calculated, from a machine-learned potential, ±5 kJ/mol per atom)

### KPrNb4O12
Space group Pm (No. 6), 18 atoms in the conventional cell
Cell: a = 5.578 Å, b = 7.754 Å, c = 5.631 Å, β = 90.70 °
K ×1 at 0.9966 0.5000 0.9955; neighbours 12 O at 2.64–3.13 Å
Pr ×1 at 0.5131 0.0000 0.4670; neighbours 12 O at 2.36–3.28 Å
Nb ×2 at 0.0029 0.7474 0.4764; neighbours 6 O at 1.86–2.14 Å
Nb ×2 at 0.5044 0.2507 0.9722; neighbours 6 O at 1.84–2.17 Å
O ×2 at 0.7566 0.7543 0.7657; neighbours 2 Nb at 1.84–2.14 Å, 1 K at 2.70 Å, 1 Pr at 2.87 Å
O ×2 at 0.2443 0.7714 0.2542; neighbours 2 Nb at 1.86–2.17 Å, 1 Pr at 2.60 Å, 1 K at 2.90 Å
O ×2 at 0.2724 0.7939 0.7341; neighbours 2 Nb at 1.88–2.11 Å, 1 Pr at 2.58 Å, 1 K at 3.13 Å
O ×2 at 0.7308 0.7362 0.2771; neighbours 2 Nb at 1.88–2.12 Å, 1 Pr at 2.61 Å, 1 K at 2.85 Å
O ×1 at 0.0307 0.5000 0.5269; neighbours 2 Nb at 1.94 Å, 2 K at 2.65–3.00 Å
O ×1 at 0.9452 0.0000 0.4993; neighbours 2 Nb at 1.99 Å, 2 Pr at 2.41–3.18 Å
O ×1 at 0.4694 0.5000 0.9938; neighbours 2 Nb at 1.95 Å, 2 K at 2.64–2.94 Å
O ×1 at 0.5313 0.0000 0.0490; neighbours 2 Nb at 2.00 Å, 2 Pr at 2.36–3.28 Å
Volume 243.5 Å³ per formula unit, formation energy -5117 kJ/mol

### Ho3Ni2
Space group C2/m (No. 12), 20 atoms in the conventional cell
Cell: a = 13.242 Å, b = 3.616 Å, c = 9.415 Å, β = 106.33 °
Ho ×4 at 0.8672 0.0000 0.0017; neighbours 7 Ni at 2.80–3.04 Å, 10 Ho at 3.46–4.28 Å
Ho ×4 at 0.5967 0.0000 0.6723; neighbours 3 Ni at 2.74–2.77 Å, 11 Ho at 3.48–4.03 Å
Ho ×4 at 0.8557 0.0000 0.6299; neighbours 5 Ni at 2.78–3.65 Å, 11 Ho at 3.46–4.28 Å
Ni ×4 at 0.9649 0.5000 0.8548; neighbours 2 Ni at 2.63–2.65 Å, 7 Ho at 2.77–2.89 Å
Ni ×4 at 0.7565 0.5000 0.7714; neighbours 1 Ni at 2.65 Å, 8 Ho at 2.74–3.65 Å
Volume 108.2 Å³ per formula unit, formation energy -175 kJ/mol

### KBiZrSnO6
Space group R3 (No. 146), 30 atoms in the conventional cell
Cell: a = 5.757 Å, c = 14.465 Å
K ×3 at 0.6667 0.3333 0.5772; neighbours 12 O at 2.71–3.09 Å
Zr ×3 at 0.0000 0.0000 0.4895; neighbours 6 O at 1.99–2.23 Å
Sn ×3 at 0.6667 0.3333 0.3368; neighbours 6 O at 2.05 Å
Bi ×3 at 0.3333 0.6667 0.3735; neighbours 6 O at 2.21–2.64 Å
O ×9 at 0.1896 0.8778 0.5993; neighbours 1 Sn at 2.05 Å, 1 Bi at 2.21 Å, 1 Zr at 2.23 Å, 2 K at 2.71–3.09 Å
O ×9 at 0.7748 0.1124 0.4196; neighbours 1 Zr at 1.99 Å, 1 Sn at 2.06 Å, 1 Bi at 2.64 Å, 2 K at 2.83–3.07 Å
Volume 138.4 Å³ per formula unit, formation energy -2238 kJ/mol

### MgCd2
Space group C2/c (No. 15), 12 atoms in the conventional cell
Cell: a = 9.050 Å, b = 5.177 Å, c = 6.200 Å, β = 120.99 °
Mg ×4 at 0.0000 0.0865 0.7500; neighbours 10 Cd at 3.00–3.18 Å, 2 Mg at 3.23 Å
Cd ×8 at 0.8343 0.4126 0.2592; neighbours 7 Cd at 2.98–3.23 Å, 5 Mg at 3.00–3.18 Å
Volume 62.2 Å³ per formula unit, formation energy -19 kJ/mol

### NbOs3
Space group P-6m2 (No. 187), 4 atoms in the conventional cell
Cell: a = 2.754 Å, c = 9.029 Å
Nb ×1 at 0.0000 0.0000 0.5000; neighbours 6 Nb at 2.75 Å, 6 Os at 2.87 Å
Os ×1 at 0.0000 0.0000 0.0000; neighbours 12 Os at 2.65–2.75 Å
Os ×2 at 0.6667 0.3333 0.7650; neighbours 9 Os at 2.65–2.75 Å, 3 Nb at 2.87 Å
Volume 59.3 Å³ per formula unit, formation energy 14 kJ/mol

### Na6Ga3TaSi2P4O24
Space group P1 (No. 1), 120 atoms in the conventional cell
Cell: a = 8.705 Å, b = 8.711 Å, c = 21.497 Å, α = 90.15 °, β = 90.11 °, γ = 119.89 °
Na: neighbours 6 to 9 O at 2.26–3.04 Å
Ta: neighbours 6 O at 1.86–2.11 Å
Ga: neighbours 6 O at 1.83–2.28 Å
Si: neighbours 4 O at 1.57–1.70 Å
P: neighbours 4 O at 1.50–1.58 Å
O: neighbours 0 to 1 Si at 1.57–1.70 Å, 0 to 1 Ga at 1.83–2.28 Å, 0 to 3 Na at 2.26–3.04 Å, 0 to 1 P at 1.50–1.58 Å, 0 to 1 Ta at 1.86–2.11 Å
Volume 471.1 Å³ per formula unit, formation energy -10098 kJ/mol

### BaSb4O8
Space group P1 (No. 1), 13 atoms in the conventional cell
Cell: a = 5.514 Å, b = 6.354 Å, c = 7.043 Å, α = 80.65 °, β = 69.54 °, γ = 76.38 °
Ba ×1 at 0.9931 0.9401 0.0326; neighbours 9 O at 2.67–3.60 Å
Sb ×1 at 0.7787 0.6994 0.6824; neighbours 3 O at 1.95 Å
Sb ×1 at 0.3574 0.9020 0.3888; neighbours 6 O at 1.89–2.10 Å
Sb ×1 at 0.5077 0.2422 0.6505; neighbours 3 O at 1.96–2.00 Å
Sb ×1 at 0.2172 0.3696 0.1986; neighbours 3 O at 1.95–1.99 Å
O ×1 at 0.7088 0.7708 0.4230; neighbours 2 Sb at 1.96–2.00 Å, 1 Ba at 2.83 Å
O ×1 at 0.4419 0.7655 0.1488; neighbours 1 Sb at 1.89 Å, 2 Ba at 2.80–3.27 Å
O ×1 at 0.1603 0.6812 0.5736; neighbours 2 Sb at 1.95–1.99 Å, 1 Ba at 3.60 Å
O ×1 at 0.2842 0.0477 0.6406; neighbours 2 Sb at 1.96–2.01 Å, 1 Ba at 2.73 Å
O ×1 at 0.0476 0.1174 0.3376; neighbours 2 Sb at 1.99–2.02 Å, 1 Ba at 2.71 Å
O ×1 at 0.2497 0.2998 0.9263; neighbours 2 Sb at 1.98–2.00 Å, 1 Ba at 2.83 Å
O ×1 at 0.7252 0.9931 0.7584; neighbours 2 Sb at 1.95–1.97 Å, 1 Ba at 2.75 Å
O ×1 at 0.5283 0.1714 0.2387; neighbours 2 Sb at 1.95–2.10 Å, 1 Ba at 2.67 Å
Volume 223.8 Å³ per formula unit, formation energy -2208 kJ/mol

### KHCN2
Space group P2_12_12_1 (No. 19), 40 atoms in the conventional cell
Cell: a = 7.086 Å, b = 8.905 Å, c = 8.973 Å
K ×4 at 0.7409 0.1035 0.5138; neighbours 8 N at 2.80–3.38 Å
K ×4 at 0.5194 0.2539 0.1468; neighbours 8 N at 2.79–3.45 Å
H ×4 at 0.0688 0.5491 0.2523; neighbours 1 N at 1.02 Å
H ×4 at 0.8285 0.4621 0.6836; neighbours 1 N at 1.02 Å
C ×4 at 0.7708 0.5575 0.9855; neighbours 2 N at 1.19–1.28 Å
C ×4 at 0.5234 0.2567 0.8100; neighbours 2 N at 1.19–1.28 Å
N ×4 at 0.6346 0.5714 0.0787; neighbours 1 H at 1.02 Å, 1 C at 1.28 Å, 4 K at 2.80–3.15 Å
N ×4 at 0.8885 0.5524 0.8912; neighbours 1 C at 1.19 Å, 4 K at 2.80–3.38 Å
N ×4 at 0.3865 0.3484 0.7890; neighbours 1 H at 1.02 Å, 1 C at 1.28 Å, 4 K at 2.82–3.45 Å
N ×4 at 0.6395 0.1637 0.8361; neighbours 1 C at 1.19 Å, 4 K at 2.79–3.03 Å
Volume 70.8 Å³ per formula unit, formation energy -152 kJ/mol